Solid-state reactions, energies at 0 K (computed)

BaTe + ZnS -> BaS + ZnTe
Formation energies (eV): BaTe −4.20; ZnS −2.09; BaS −4.91; ZnTe −1.21.
ΔE = 1×(−4.91) + 1×(−1.21) − 1×(−4.20) − 1×(−2.09) = 0.17 ± 0.12 eV

3 ZnI2 + Cd3N2 -> Zn3N2 + 3 CdI2
Formation energies (eV): ZnI2 −2.25; Cd3N2 2.37; Zn3N2 −0.24; CdI2 −2.13.
ΔE = 1×(−0.24) + 3×(−2.13) − 3×(−2.25) − 1×(2.37) = −2.25 ± 0.5 eV

La2O3 + Nd2S3 -> La2S3 + Nd2O3
Formation energies (eV): La2O3 −18.572; Nd2S3 −12.107; La2S3 −12.452; Nd2O3 −18.724.
ΔE = 1×(−12.452) + 1×(−18.724) − 1×(−18.572) − 1×(−12.107) ≈ −0.50 ± 0.2 eV

2 Li3N + La2S3 -> 3 Li2S + 2 LaN
Formation energies (eV): Li3N −1.739; La2S3 −12.452; Li2S −4.634; LaN −2.821.
ΔE = 3×(−4.634) + 2×(−2.821) − 2×(−1.739) − 1×(−12.452) ≈ −3.61 ± 0.4 eV

2 CsF + BeTe -> Cs2Te + BeF2
Formation energies (eV): CsF −5.7554; BeTe −1.1170; Cs2Te −3.6748; BeF2 −10.7277.
ΔE = 1×(−3.6748) + 1×(−10.7277) − 2×(−5.7554) − 1×(−1.1170) ≈ −1.77 ± 0.18 eV

2 Ag3N + 3 MgO -> 3 Ag2O + Mg3N2
Formation energies (eV): Ag3N 3.303; MgO −6.257; Ag2O −0.361; Mg3N2 −4.535.
ΔE = 3×(−0.361) + 1×(−4.535) − 2×(3.303) − 3×(−6.257) ≈ 6.55 ± 0.5 eV


Mixtures of solids and their lowest-energy products at 0 K

2 BaTe + 3 GeTe -> Ge + Ba2Ge2Te5   -0.41 ± 0.4 eV
RbI + AsI3: no products of lower energy found
Y2O3 + Ir: no products of lower energy found
9 PbO2 + 10 MnO -> 4 Pb2MnO4 + PbMn6O12   -10.43 ± 0.7 eV
RhF3 + NaF: no products of lower energy found
WBr6 + YbBr3: no products of lower energy found


Solid-state reactions, energies at 0 K

3 BaTe + 2 NdF3 -> 3 BaF2 + Nd2Te3   142 ± 40 kJ/mol
2 RbF + CaTe -> Rb2Te + CaF2   -92 ± 17 kJ/mol
3 SrS + 2 NdBr3 -> 3 SrBr2 + Nd2S3   -176 ± 30 kJ/mol
NaBr + KF -> NaF + KBr   -40 ± 3 kJ/mol
2 NaF + SrI2 -> 2 NaI + SrF2   -91 ± 5 kJ/mol
4 RbI + HfCl4 -> 4 RbCl + HfI4   97 ± 9 kJ/mol
3 MgS + Gd2O3 -> 3 MgO + Gd2S3   -117 ± 20 kJ/mol
3 Rb2Se + Sc2O3 -> 3 Rb2O + Sc2Se3   1085 ± 40 kJ/mol
3 Na2Se + 2 LaCl3 -> 6 NaCl + La2Se3   -335 ± 50 kJ/mol
4 LaCl3 + 3 HfO2 -> 2 La2O3 + 3 HfCl4   1076 ± 40 kJ/mol


BaTe polymorphs (±1.3 kJ/mol)

1) Fm-3m, 84.4 Å³ per formula unit, energy above the lowest 0.0 kJ/mol; a = 6.964 Å
   Ba (0.000, 0.500, 0.500): 6 Te at 3.48 Å, 12 Ba at 4.92 Å
   Te (0.000, 0.000, 0.500): 6 Ba at 3.48 Å

2) Pm-3m, 72.7 Å³ per formula unit, energy above the lowest 27.0 kJ/mol; a = 4.173 Å
   Ba (0.500, 0.500, 0.500): 8 Te at 3.61 Å, 6 Ba at 4.17 Å
   Te (0.000, 0.000, 0.000): 8 Ba at 3.61 Å


Bi2TeO2 polymorphs (±0.8 kcal/mol)

a) I4/mmm, 98.6 Å³ per formula unit, energy above the lowest 0.0 kcal/mol; a = 3.952 Å, c = 12.627 Å
   Bi (0.000, 0.000, 0.847): 4 O at 2.33 Å, 4 Te at 3.39 Å
   Te (0.500, 0.500, 0.000): 8 Bi at 3.39 Å
   O (0.500, 0.000, 0.750): 4 Bi at 2.33 Å

b) Fmm2, 98.6 Å³ per formula unit, energy above the lowest 0.0 kcal/mol; a = 5.586 Å, b = 12.645 Å, c = 5.586 Å
   Bi (0.500, 0.653, 0.499): 4 O at 2.32 Å, 4 Te at 3.38–3.41 Å
   Te (0.500, 0.500, 0.002): 8 Bi at 3.38–3.41 Å
   O (0.750, 0.750, 0.250): 4 Bi at 2.32 Å


Mixtures of solids and their lowest-energy products at 0 K

Bi2Te3 + Tm2Te3: no products of lower energy found
BI3 + TcI4: no products of lower energy found
3 Tl2O + U -> 5 Tl + TlUO3   -814 ± 19 kJ/mol
SrI2 + SnI2: no products of lower energy found
NaBr + TcBr4: no products of lower energy found
Dy2O3 + Rb: no products of lower energy found
Sc2Te3 + 2 Lu -> 2 LuTe + Sc2Te   -93 ± 30 kJ/mol
3 PdS + 2 Tm -> 3 Pd + Tm2S3   -886 ± 30 kJ/mol